Relaxed crystal structures (calculated, ±0.05 eV per atom)

### Lu3InN
Space group Pm-3m (No. 221), 5 atoms in the conventional cell
Cell: a = 4.653 Å
Lu ×3 at 0.5000 0.5000 0.0000; neighbours 2 N at 2.33 Å, 8 Lu at 3.29 Å, 4 In at 3.29 Å
In ×1 at 0.0000 0.0000 0.0000; neighbours 12 Lu at 3.29 Å
N ×1 at 0.5000 0.5000 0.5000; neighbours 6 Lu at 2.33 Å
Volume 100.7 Å³ per formula unit, formation energy -5.49 eV per formula unit
Same arrangement of atoms: Ti3AlC, Yb3GaC, MgNi3B, Mn3SnN

---

### MgH12SO9
Space group R3 (No. 146), 69 atoms in the conventional cell
Cell: a = 8.758 Å, c = 9.051 Å
Mg ×3 at 0.0000 0.0000 0.9931; neighbours 6 O at 2.05–2.10 Å
H ×9 at 0.7355 0.6506 0.4473; neighbours 1 O at 0.98 Å
H ×9 at 0.0249 0.1814 0.2408; neighbours 1 O at 0.99 Å
H ×9 at 0.2337 0.3634 0.4967; neighbours 1 O at 0.98 Å
H ×9 at 0.4402 0.4791 0.4984; neighbours 1 O at 0.97 Å
S ×3 at 0.0000 0.0000 0.4957; neighbours 3 O at 1.53 Å
O ×9 at 0.6675 0.5235 0.4687; neighbours 2 H at 0.98 Å, 1 Mg at 2.10 Å
O ×9 at 0.3331 0.4682 0.5406; neighbours 2 H at 0.97 Å, 1 Mg at 2.05 Å
O ×9 at 0.0508 0.1783 0.4246; neighbours 1 S at 1.53 Å
Volume 200.4 Å³ per formula unit, formation energy -31.19 eV per formula unit
Same arrangement of atoms: NiH12SO9